Relaxed crystal structures (calculated, ±0.05 eV per atom)

### Na2TiN2
Space group P-3m1 (No. 164), 5 atoms in the conventional cell
Cell: a = 3.120 Å, c = 8.856 Å
Na ×2 at 0.6667 0.3333 0.2877
Ti ×1 at 0.0000 0.0000 0.0000
N ×2 at 0.6667 0.3333 0.8788
Volume 74.7 Å³ per formula unit, formation energy -2.93 eV per formula unit

---

### Na3VN2
Space group Ia-3 (No. 206), 96 atoms in the conventional cell
Cell: a = 10.767 Å
Na ×48 at 0.3842 0.4109 0.8480
V ×16 at 0.6434 0.3566 0.8566
N ×8 at 0.7500 0.2500 0.7500
N ×24 at 0.2500 0.9335 0.5000
Volume 78.0 Å³ per formula unit, formation energy -0.32 eV per formula unit

---

### Na7VN4
Space group Pa-3 (No. 205), 96 atoms in the conventional cell
Cell: a = 11.040 Å
Na ×8 at 0.3649 0.6351 0.1351
Na ×24 at 0.3655 0.6208 0.3861
Na ×24 at 0.4039 0.8536 0.3812
V ×8 at 0.1366 0.8634 0.3634
N ×8 at 0.2333 0.7667 0.2667
N ×24 at 0.0433 0.9688 0.2648
Volume 168.2 Å³ per formula unit, formation energy -2.43 eV per formula unit

Relaxed crystal structures (±1.2 kcal/mol per atom)

Na3V6N11
Space group P4bm (No. 100), 40 atoms in the conventional cell
Cell: a = 10.459 Å, c = 5.030 Å
Na ×4 at 0.8233 0.3233 0.0126; neighbours 7 N at 2.63–2.90 Å
Na ×2 at 0.0000 0.0000 0.9936; neighbours 8 N at 2.68–2.76 Å
V ×8 at 0.9276 0.7868 0.5337; neighbours 4 N at 1.77–1.87 Å
V ×4 at 0.3812 0.8812 0.0526; neighbours 4 N at 1.78–1.87 Å
N ×8 at 0.8227 0.9140 0.6300; neighbours 2 V at 1.77–1.79 Å, 2 Na at 2.63–2.76 Å
N ×8 at 0.9282 0.7707 0.1789; neighbours 2 V at 1.78 Å, 3 Na at 2.68–2.90 Å
N ×4 at 0.3626 0.8626 0.6854; neighbours 3 V at 1.87 Å
N ×2 at 0.0000 0.5000 0.1034; neighbours 2 V at 1.78 Å, 2 Na at 2.65 Å
Volume 275.1 Å³ per formula unit, formation energy -234 kcal/mol

---

Na3W2N5
Space group I4_1 (No. 80), 80 atoms in the conventional cell
Cell: a = 12.031 Å, c = 8.582 Å
Na ×8 at 0.7725 0.6082 0.0215; neighbours 5 N at 2.44–2.69 Å
Na ×8 at 0.2999 0.5670 0.7646; neighbours 3 N at 2.31–2.55 Å
Na ×4 at 0.0000 0.5000 0.1859; neighbours 6 N at 2.51–2.92 Å
Na ×4 at 0.5000 0.5000 0.0283; neighbours 4 N at 2.32–2.39 Å
W ×8 at 0.5862 0.6906 0.6996; neighbours 4 N at 1.75–1.96 Å
W ×8 at 0.7159 0.4017 0.2316; neighbours 4 N at 1.76–1.93 Å
N ×8 at 0.6098 0.5966 0.8516; neighbours 1 W at 1.75 Å, 3 Na at 2.32–2.44 Å
N ×8 at 0.4737 0.1397 0.4722; neighbours 1 W at 1.76 Å, 4 Na at 2.39–2.55 Å
N ×8 at 0.6380 0.8290 0.7785; neighbours 2 W at 1.90 Å, 2 Na at 2.57–2.76 Å
N ×8 at 0.6148 0.2824 0.2800; neighbours 2 W at 1.92 Å, 2 Na at 2.55–2.69 Å
N ×8 at 0.8210 0.4289 0.3920; neighbours 2 W at 1.90–1.96 Å, 2 Na at 2.31–2.92 Å
Volume 155.3 Å³ per formula unit, formation energy -88 kcal/mol

---

Na3YN2
Space group P2_1/c (No. 14), 24 atoms in the conventional cell
Cell: a = 7.244 Å, b = 12.252 Å, c = 6.461 Å, β = 113.36 °
Na ×4 at 0.7309 0.9255 0.6966; neighbours 3 N at 2.41–2.48 Å
Na ×4 at 0.8401 0.4660 0.7781; neighbours 4 N at 2.53–2.70 Å
Na ×4 at 0.5443 0.6867 0.7192; neighbours 1 N at 2.40 Å
Y ×4 at 0.0245 0.7976 0.2227; neighbours 3 N at 2.20–2.23 Å
N ×4 at 0.1087 0.1658 0.5318; neighbours 2 Y at 2.20–2.23 Å, 4 Na at 2.40–2.70 Å
N ×4 at 0.9796 0.4531 0.4501; neighbours 1 N at 1.29 Å, 1 Y at 2.20 Å, 4 Na at 2.41–2.69 Å
Volume 131.6 Å³ per formula unit, formation energy -39 kcal/mol

---

Na3YN4
Space group P1 (No. 1), 32 atoms in the conventional cell
Cell: a = 6.672 Å, b = 6.941 Å, c = 10.979 Å, α = 92.22 °, β = 90.37 °, γ = 90.01 °
Na ×1 at 0.8773 0.3445 0.4927; neighbours 3 N at 2.27–2.34 Å
Na ×1 at 0.6127 0.8802 0.5023; neighbours 5 N at 2.46–2.79 Å
Na ×1 at 0.1217 0.8525 0.4845; neighbours 5 N at 2.37–2.58 Å
Na ×1 at 0.3763 0.8830 0.9934; neighbours 2 N at 2.28–2.34 Å
Na ×1 at 0.3815 0.3751 0.4984; neighbours 2 N at 2.26–2.28 Å
Na ×1 at 0.6088 0.3746 0.9927; neighbours 4 N at 2.52–2.75 Å
Na ×1 at 0.1222 0.3675 0.0005; neighbours 4 N at 2.39–2.49 Å
Na ×1 at 0.8749 0.8782 0.9874; neighbours 1 N at 2.28 Å
Na ×1 at 0.6135 0.6419 0.2477; neighbours 7 N at 2.45–2.77 Å
Na ×1 at 0.1338 0.6391 0.2405; neighbours 7 N at 2.44–2.73 Å
Na ×1 at 0.6263 0.6084 0.7459; neighbours 8 N at 2.49–2.76 Å
Na ×1 at 0.6255 0.1132 0.7514; neighbours 8 N at 2.49–2.80 Å
Y ×1 at 0.1278 0.1209 0.2558; neighbours 8 N at 2.33–2.56 Å
Y ×1 at 0.6202 0.1196 0.2532; neighbours 8 N at 2.32–2.55 Å
Y ×1 at 0.1419 0.1080 0.7401; neighbours 8 N at 2.33–2.51 Å
Y ×1 at 0.1427 0.6069 0.7463; neighbours 8 N at 2.32–2.53 Å
N ×1 at 0.3723 0.8951 0.2015; neighbours 1 N at 1.41 Å, 3 Na at 2.28–2.45 Å, 2 Y at 2.32 Å
N ×1 at 0.3724 0.3551 0.1695; neighbours 1 N at 1.33 Å, 4 Na at 2.49–2.67 Å, 2 Y at 2.52 Å
N ×1 at 0.9038 0.3624 0.8191; neighbours 1 N at 1.31 Å, 4 Na at 2.46–2.75 Å, 2 Y at 2.49–2.51 Å
N ×1 at 0.8728 0.3831 0.2818; neighbours 1 N at 1.27 Å, 3 Na at 2.34–2.54 Å, 2 Y at 2.50 Å
N ×1 at 0.3417 0.3601 0.8289; neighbours 1 N at 1.39 Å, 2 Y at 2.37 Å, 4 Na at 2.39–2.75 Å
N ×1 at 0.8724 0.0531 0.3913; neighbours 1 N at 1.37 Å, 3 Na at 2.27–2.46 Å, 2 Y at 2.32 Å
N ×1 at 0.3398 0.8524 0.6557; neighbours 1 N at 1.38 Å, 4 Na at 2.37–2.80 Å, 2 Y at 2.37–2.40 Å
N ×1 at 0.9039 0.8536 0.6624; neighbours 1 N at 1.30 Å, 4 Na at 2.44–2.75 Å, 2 Y at 2.50–2.53 Å
N ×1 at 0.3753 0.3700 0.2903; neighbours 1 N at 1.33 Å, 3 Na at 2.28–2.54 Å, 2 Y at 2.41 Å
N ×1 at 0.3752 0.9165 0.3294; neighbours 1 N at 1.41 Å, 2 Y at 2.34 Å, 4 Na at 2.46–2.66 Å
N ×1 at 0.3656 0.3563 0.7031; neighbours 1 N at 1.39 Å, 3 Na at 2.26–2.50 Å, 2 Y at 2.33 Å
N ×1 at 0.8743 0.9024 0.3064; neighbours 1 N at 1.37 Å, 2 Y at 2.35 Å, 4 Na at 2.57–2.79 Å
N ×1 at 0.8924 0.3541 0.7001; neighbours 1 N at 1.31 Å, 3 Na at 2.28–2.54 Å, 2 Y at 2.44–2.46 Å
N ×1 at 0.8732 0.3533 0.1671; neighbours 1 N at 1.27 Å, 4 Na at 2.48–2.77 Å, 2 Y at 2.55 Å
N ×1 at 0.8925 0.8586 0.7802; neighbours 1 N at 1.30 Å, 3 Na at 2.28–2.54 Å, 2 Y at 2.44–2.46 Å
N ×1 at 0.3656 0.8602 0.7804; neighbours 1 N at 1.38 Å, 2 Y at 2.32 Å, 3 Na at 2.34–2.50 Å
Volume 127.0 Å³ per formula unit, formation energy -28 kcal/mol